## Relaxed crystal structures (calculated, machine-learned potential, ±0.05 eV per atom)

### CrIrAl2
Space group Fm-3m (No. 225), 16 atoms in the conventional cell
Cell: a = 6.013 Å
Al ×8; neighbours 4 Ir at 2.60 Å, 4 Cr at 2.60 Å, 6 Al at 3.01 Å
Cr ×4; neighbours 8 Al at 2.60 Å, 6 Ir at 3.01 Å
Ir ×4; neighbours 8 Al at 2.60 Å, 6 Cr at 3.01 Å
Volume 54.4 Å³ per formula unit, formation energy −2.22 eV per formula unit
Same arrangement of atoms: Mg2PtAu, MgLuCd2, Zr2TcOs, MgSc2In

### KAlCr2O10
Space group C2/m (No. 12), 28 atoms in the conventional cell
Cell: a = 10.104 Å, b = 5.338 Å, c = 7.551 Å, β = 109.36 °
K ×2; neighbours 12 O at 2.70–3.43 Å
Al ×2; neighbours 6 O at 1.84–2.02 Å
Cr ×4; neighbours 4 O at 1.61–1.69 Å
O ×8; neighbours 1 Cr at 1.69 Å, 1 Al at 1.84 Å, 1 K at 2.79 Å
O ×4; neighbours 1 Cr at 1.62 Å, 1 K at 2.70 Å
O ×4; neighbours 1 Cr at 1.61 Å, 3 K at 3.12–3.43 Å
O ×4; neighbours 1 Al at 2.02 Å
Volume 192.1 Å³ per formula unit, formation energy −20.00 eV per formula unit

### Li6AlCrO6
Space group P-31c (No. 163), 28 atoms in the conventional cell
Cell: a = 5.276 Å, c = 9.584 Å
Li ×12; neighbours 4 O at 1.85–2.02 Å
Al ×2; neighbours 6 O at 1.95 Å
Cr ×2; neighbours 6 O at 2.04 Å
O ×12; neighbours 4 Li at 1.85–2.02 Å, 1 Al at 1.95 Å, 1 Cr at 2.04 Å
Volume 115.5 Å³ per formula unit, formation energy −33.24 eV per formula unit
Same arrangement of atoms: Li6AlFeO6

### Li3AlCrO5
Space group Pna2_1 (No. 33), 40 atoms in the conventional cell
Cell: a = 5.348 Å, b = 15.795 Å, c = 4.865 Å
Li ×4; neighbours 4 O at 1.93–2.03 Å
Li ×4; neighbours 4 O at 1.94–1.99 Å
Li ×4; neighbours 4 O at 1.92–1.99 Å
Al ×4; neighbours 4 O at 1.76–1.78 Å
Cr ×4; neighbours 4 O at 1.71–1.84 Å
O ×4; neighbours 2 Al at 1.76 Å, 2 Li at 1.98–2.02 Å
O ×4; neighbours 1 Cr at 1.71 Å, 3 Li at 1.93–1.96 Å
O ×4; neighbours 1 Cr at 1.72 Å, 3 Li at 1.92–1.98 Å
O ×4; neighbours 1 Al at 1.78 Å, 1 Cr at 1.84 Å, 2 Li at 1.97–1.99 Å
O ×4; neighbours 1 Al at 1.77 Å, 1 Cr at 1.84 Å, 2 Li at 1.99–2.03 Å
Volume 102.7 Å³ per formula unit, formation energy −25.32 eV per formula unit